# Crystal structures (calculated, machine-learned potential, ±0.05 eV/atom)

### KGdW2O8
Space group C2/c (No. 15), 48 atoms in the conventional cell
Cell: a = 8.344 Å, b = 10.087 Å, c = 7.533 Å, β = 90.68 °
K ×4 at 0.5000 0.1828 0.7500; neighbours 8 O at 2.63–2.91 Å
Gd ×4 at 0.5000 0.2505 0.2500; neighbours 8 O at 2.34–2.42 Å
W ×8 at 0.1935 0.0002 0.9860; neighbours 6 O at 1.77–2.11 Å
O ×8 at 0.1823 0.9347 0.2511; neighbours 2 W at 1.89–2.11 Å, 1 Gd at 2.40 Å, 1 K at 2.90 Å
O ×8 at 0.6750 0.1247 0.4274; neighbours 1 W at 1.79 Å, 1 Gd at 2.34 Å, 1 K at 2.91 Å
O ×8 at 0.5031 0.3793 0.9798; neighbours 2 W at 2.00–2.06 Å, 1 Gd at 2.42 Å, 1 K at 2.63 Å
O ×8 at 0.3268 0.8695 0.9328; neighbours 1 W at 1.77 Å, 1 Gd at 2.34 Å, 1 K at 2.83 Å
Volume 158.5 Å³ per formula unit, formation energy -2.709 eV/atom

### K3Gd3P4S16
Space group C2/c (No. 15), 104 atoms in the conventional cell
Cell: a = 15.925 Å, b = 11.509 Å, c = 14.502 Å, β = 90.76 °
K ×8 at 0.7074 0.3196 0.8360; neighbours 8 S at 3.21–3.57 Å
K ×4 at 0.0000 0.0000 0.0000; neighbours 8 S at 3.16–3.34 Å
Gd ×8 at 0.8700 0.3821 0.4875; neighbours 8 S at 2.77–3.05 Å
Gd ×4 at 0.0000 0.2503 0.7500; neighbours 8 S at 2.84–3.03 Å
P ×8 at 0.9178 0.3166 0.9761; neighbours 4 S at 2.02–2.08 Å
P ×8 at 0.3152 0.6473 0.6391; neighbours 4 S at 2.02–2.06 Å
S ×8 at 0.0075 0.2618 0.4175; neighbours 1 P at 2.04 Å, 1 Gd at 2.79 Å, 2 K at 3.24–3.54 Å
S ×8 at 0.6863 0.6340 0.0014; neighbours 1 P at 2.04 Å, 2 Gd at 2.94–3.00 Å, 1 K at 3.34 Å
S ×8 at 0.1587 0.6820 0.3277; neighbours 1 P at 2.06 Å, 2 Gd at 2.82–2.86 Å, 1 K at 3.21 Å
S ×8 at 0.5908 0.5492 0.8067; neighbours 1 P at 2.02 Å, 1 Gd at 2.85 Å, 2 K at 3.22–3.25 Å
S ×8 at 0.1115 0.1830 0.6087; neighbours 1 P at 2.02 Å, 1 Gd at 2.84 Å, 2 K at 3.16–3.37 Å
S ×8 at 0.7986 0.6014 0.8117; neighbours 1 P at 2.03 Å, 1 Gd at 2.78 Å, 2 K at 3.30–3.57 Å
S ×8 at 0.9806 0.4370 0.8957; neighbours 1 P at 2.08 Å, 3 Gd at 2.97–3.05 Å
S ×8 at 0.8140 0.3955 0.0258; neighbours 1 P at 2.03 Å, 1 Gd at 2.77 Å, 2 K at 3.21–3.33 Å
Volume 664.4 Å³ per formula unit, formation energy -1.259 eV/atom

### KGdS2
Space group R-3m (No. 166), 12 atoms in the conventional cell
Cell: a = 4.052 Å, c = 21.810 Å
K ×3 at 0.6667 0.3333 0.3333; neighbours 6 S at 3.17 Å
Gd ×3 at 0.3333 0.6667 0.1667; neighbours 6 S at 2.78 Å
S ×6 at 0.6667 0.3333 0.0980; neighbours 3 Gd at 2.78 Å, 3 K at 3.17 Å
Volume 103.4 Å³ per formula unit, formation energy -2.146 eV/atom

### K2Gd2Sb2Se9
Space group C2/m (No. 12), 120 atoms in the conventional cell
Cell: a = 22.661 Å, b = 8.344 Å, c = 20.812 Å, β = 122.89 °
K ×8 at 0.6128 0.7495 0.4438; neighbours 8 Se at 3.29–4.07 Å
K ×8 at 0.6694 0.2483 0.0567; neighbours 8 Se at 3.29–4.06 Å
Gd ×8 at 0.7064 0.2504 0.2973; neighbours 8 Se at 2.91–3.03 Å
Gd ×8 at 0.4094 0.7488 0.2029; neighbours 8 Se at 2.90–3.04 Å
Sb ×4 at 0.5386 0.5000 0.1347; neighbours 4 Se at 2.60–3.05 Å
Sb ×4 at 0.9026 0.0000 0.3661; neighbours 4 Se at 2.59–3.07 Å
Sb ×4 at 0.5299 0.0000 0.1067; neighbours 6 Se at 2.61–3.06 Å
Sb ×4 at 0.9244 0.5000 0.3926; neighbours 6 Se at 2.62–3.05 Å
Se ×4 at 0.6795 0.5000 0.3762; neighbours 1 Se at 2.40 Å, 2 Gd at 2.91 Å, 2 K at 3.30 Å
Se ×4 at 0.3887 0.0000 0.0936; neighbours 1 Se at 2.41 Å, 2 Gd at 2.94 Å, 1 Sb at 3.06 Å, 2 K at 3.37 Å
Se ×4 at 0.6733 0.0000 0.3710; neighbours 1 Se at 2.39 Å, 2 Gd at 2.92 Å, 2 K at 3.29 Å
Se ×4 at 0.8040 0.0000 0.1257; neighbours 1 Se at 2.39 Å, 2 Gd at 2.90 Å, 2 K at 3.30 Å
Se ×4 at 0.7985 0.5000 0.4086; neighbours 1 Se at 2.40 Å, 2 Gd at 2.97 Å, 1 Sb at 3.05 Å, 2 K at 3.34 Å
Se ×4 at 0.8029 0.5000 0.1279; neighbours 1 Se at 2.41 Å, 2 Gd at 2.93 Å, 2 K at 3.30 Å
Se ×4 at 0.7942 0.0000 0.4111; neighbours 1 Se at 2.39 Å, 2 Gd at 2.97 Å, 1 Sb at 3.07 Å, 2 K at 3.31 Å
Se ×4 at 0.3854 0.5000 0.0865; neighbours 1 Se at 2.39 Å, 2 Gd at 3.01 Å, 1 Sb at 3.05 Å, 2 K at 3.29 Å
Se ×4 at 0.6712 0.5000 0.1816; neighbours 1 Sb at 2.61 Å, 2 Gd at 2.95 Å, 2 K at 3.32 Å
Se ×4 at 0.4905 0.0000 0.3213; neighbours 1 Sb at 2.62 Å, 2 Gd at 2.99 Å, 2 K at 3.30 Å
Se ×4 at 0.6664 0.0000 0.1775; neighbours 1 Sb at 2.61 Å, 2 Gd at 2.99 Å, 2 K at 3.29 Å
Se ×4 at 0.4884 0.5000 0.3202; neighbours 1 Sb at 2.59 Å, 2 Gd at 2.95 Å, 2 K at 3.32 Å
Se ×8 at 0.5514 0.7417 0.2203; neighbours 2 Sb at 2.60–3.04 Å, 2 Gd at 2.97–3.04 Å, 1 K at 4.07 Å
Se ×8 at 0.8309 0.2416 0.2798; neighbours 2 Sb at 2.60–3.04 Å, 2 Gd at 2.97–3.03 Å, 1 K at 4.06 Å
Se ×4 at 0.5000 0.2290 0.0000; neighbours 2 Sb at 2.72 Å, 2 K at 3.35 Å
Se ×4 at 0.5000 0.7715 0.5000; neighbours 2 Sb at 2.72 Å, 2 K at 3.34 Å
Volume 413.0 Å³ per formula unit, formation energy -1.188 eV/atom

### LaGd3
Space group P6_3/mmc (No. 194), 8 atoms in the conventional cell
Cell: a = 7.322 Å, c = 5.832 Å
La ×2 at 0.3333 0.6667 0.7500; neighbours 12 Gd at 3.62–3.66 Å, 6 La at 5.14 Å
Gd ×6 at 0.1643 0.3286 0.2500; neighbours 8 Gd at 3.58–3.71 Å, 4 La at 3.62–3.66 Å
Volume 135.4 Å³ per formula unit, formation energy 0.022 eV/atom

### LaGdN2
Space group P4/mmm (No. 123), 4 atoms in the conventional cell
Cell: a = 3.631 Å, c = 5.130 Å
La ×1 at 0.0000 0.0000 0.5000; neighbours 6 N at 2.57 Å
Gd ×1 at 0.5000 0.5000 0.0000; neighbours 6 N at 2.57 Å
N ×1 at 0.5000 0.5000 0.5000; neighbours 2 Gd at 2.57 Å, 4 La at 2.57 Å
N ×1 at 0.0000 0.0000 0.0000; neighbours 2 La at 2.57 Å, 4 Gd at 2.57 Å
Volume 67.6 Å³ per formula unit, formation energy -1.511 eV/atom